# Solid-state reactions, energies at 0 K (computed, machine-learned potential)

BeF2 + BaO ⟶ BeO + BaF2   -57 ± 1.9 kcal/mol
4 YF3 + 3 HfSe2 ⟶ 2 Y2Se3 + 3 HfF4   78 ± 17 kcal/mol